Relaxed crystal structures (computed, ±0.05 eV/atom)

La3Nd
Space group I4/mmm (No. 139), 8 atoms in the conventional cell
Cell: a = 5.249 Å, c = 10.449 Å
La ×4 at 0.5000 0.0000 0.7500; neighbours 4 Nd at 3.70 Å, 8 La at 3.70 Å
La ×2 at 0.5000 0.5000 0.0000; neighbours 8 La at 3.70 Å, 4 Nd at 3.71 Å
Nd ×2 at 0.0000 0.0000 0.0000; neighbours 12 La at 3.70 Å
Volume 143.9 Å³ per formula unit, formation energy 0.026 eV/atom
Same arrangement of atoms: Eu3Ti, SmGd3, Ho3Zr, YHo3

---

LaNd3
Space group I4/mmm (No. 139), 8 atoms in the conventional cell
Cell: a = 5.141 Å, c = 10.251 Å
La ×2 at 0.5000 0.5000 0.5000; neighbours 12 Nd at 3.63 Å, 4 La at 5.14 Å
Nd ×4 at 0.5000 0.0000 0.7500; neighbours 8 Nd at 3.63 Å, 4 La at 3.63 Å
Nd ×2 at 0.0000 0.0000 0.5000; neighbours 8 Nd at 3.63 Å, 4 La at 3.64 Å
Volume 135.5 Å³ per formula unit, formation energy 0.030 eV/atom
Same arrangement of atoms: WRe3, NaAu3, OsCo3

---

LaNd3
Space group Pm-3m (No. 221), 4 atoms in the conventional cell
Cell: a = 5.135 Å
La ×1 at 0.5000 0.5000 0.5000; neighbours 12 Nd at 3.63 Å, 6 La at 5.14 Å
Nd ×3 at 0.5000 0.0000 0.0000; neighbours 4 La at 3.63 Å, 8 Nd at 3.63 Å
Volume 135.4 Å³ per formula unit, formation energy 0.030 eV/atom
Same arrangement of atoms: WFe3, CsAc3, NaCu3, UMn3